# Crystal structures of CdHg2SeO6 (computed, ±6 kJ/mol)

A) P-1, 151.4 Å³ per formula unit, energy above the lowest 0.0 kJ/mol
   Cd: 6 O at 2.23–2.40 Å
   Hg: 3 to 4 O at 2.00–2.70 Å
   Se: 4 O at 1.63–1.65 Å
   O: 0 to 1 Se at 1.63–1.65 Å, 0 to 2 Cd at 2.23–2.40 Å, 0 to 2 Hg at 2.00–2.70 Å

B) P-1, 150.8 Å³ per formula unit, energy above the lowest 6.8 kJ/mol
   Cd: 6 O at 2.21–2.52 Å
   Hg: 3 O at 2.00–2.70 Å
   Se: 4 O at 1.63–1.65 Å
   O: 0 to 1 Se at 1.63–1.65 Å, 0 to 2 Cd at 2.21–2.52 Å, 0 to 2 Hg at 2.00–2.70 Å

* * *

# Isostructural Q2CdHg, Q = Sc, Y and La, Fm-3m (No. 225) (±0.05 eV/atom)

Sc2CdHg: a 6.960 Å; shortest distance from Q 3.01 Å; formation energy from the elements -0.442 eV/atom. Y2CdHg: a 7.366 Å; shortest distance from Q 3.19 Å; formation energy from the elements -0.524 eV/atom. La2CdHg: a 7.750 Å; shortest distance from Q 3.36 Å; formation energy from the elements -0.466 eV/atom.

* * *

# Relaxed crystal structures (±5 kJ/mol per atom)

### CdHgO2
Space group C2/m (No. 12), 8 atoms in the conventional cell
Cell: a = 6.017 Å, b = 3.471 Å, c = 6.481 Å, β = 107.59 °
Cd ×2 at 0.5000 0.5000 0.0000; neighbours 6 O at 2.30 Å
Hg ×2 at 0.0000 0.5000 0.5000; neighbours 2 O at 1.96 Å
O ×4 at 0.1072 0.5000 0.8170; neighbours 1 Hg at 1.96 Å, 3 Cd at 2.30 Å
Volume 64.5 Å³ per formula unit, formation energy -346 kJ/mol

---

### Ba2PrV3O11
Space group P2_1/c (No. 14), 68 atoms in the conventional cell
Cell: a = 12.335 Å, b = 7.743 Å, c = 11.107 Å, β = 103.01 °
Ba ×4 at 0.7309 0.7271 0.5580; neighbours 12 O at 2.72–3.37 Å
Ba ×4 at 0.9462 0.2538 0.6114; neighbours 11 O at 2.76–3.07 Å
Pr ×4 at 0.5014 0.5001 0.7911; neighbours 8 O at 2.33–2.74 Å
V ×4 at 0.5963 0.2541 0.5240; neighbours 4 O at 1.66–1.74 Å
V ×4 at 0.8193 0.4814 0.8293; neighbours 4 O at 1.67–1.80 Å
V ×4 at 0.8165 0.0188 0.8293; neighbours 4 O at 1.67–1.81 Å
O ×4 at 0.6866 0.5583 0.7878; neighbours 1 V at 1.71 Å, 1 Pr at 2.34 Å, 2 Ba at 3.02–3.37 Å
O ×4 at 0.3166 0.4443 0.6955; neighbours 1 V at 1.70 Å, 1 Pr at 2.33 Å, 2 Ba at 3.05–3.37 Å
O ×4 at 0.8369 0.2500 0.8342; neighbours 2 V at 1.80 Å, 2 Ba at 3.07 Å
O ×4 at 0.1207 0.0560 0.5309; neighbours 1 V at 1.67 Å, 3 Ba at 2.82–2.94 Å
O ×4 at 0.1084 0.0608 0.7692; neighbours 1 V at 1.68 Å, 3 Ba at 2.75–2.88 Å
O ×4 at 0.5140 0.2085 0.8769; neighbours 1 V at 1.74 Å, 2 Pr at 2.44 Å, 1 Ba at 3.26 Å
O ×4 at 0.6145 0.0350 0.5274; neighbours 1 V at 1.71 Å, 2 Pr at 2.69–2.74 Å, 1 Ba at 2.76 Å
O ×4 at 0.7161 0.3616 0.5538; neighbours 1 V at 1.66 Å, 2 Ba at 2.84–2.89 Å
O ×4 at 0.5152 0.2907 0.6312; neighbours 1 V at 1.74 Å, 2 Pr at 2.44 Å, 1 Ba at 3.28 Å
O ×4 at 0.1246 0.4427 0.7808; neighbours 1 V at 1.67 Å, 3 Ba at 2.78–2.94 Å
O ×4 at 0.1118 0.4370 0.5368; neighbours 1 V at 1.67 Å, 3 Ba at 2.72–2.90 Å
Volume 258.4 Å³ per formula unit, formation energy -4989 kJ/mol

---

### MoH18C6P2Cl2
Space group P4_32_12 (No. 96), 232 atoms in the conventional cell
Cell: a = 11.808 Å, c = 20.483 Å
Mo ×8 at 0.7658 0.8253 0.2211; neighbours 2 Cl at 2.40 Å, 2 P at 2.53–2.55 Å
P ×8 at 0.6431 0.6764 0.1679; neighbours 3 C at 1.81 Å, 1 Mo at 2.53 Å
P ×8 at 0.7528 0.9706 0.3127; neighbours 3 C at 1.82 Å, 1 Mo at 2.55 Å
H ×8 at 0.7280 0.6110 0.0678; neighbours 1 C at 1.09 Å
H ×8 at 0.6458 0.7360 0.0562; neighbours 1 C at 1.09 Å
H ×8 at 0.5781 0.6020 0.0642; neighbours 1 C at 1.09 Å
H ×8 at 0.4824 0.8000 0.1579; neighbours 1 C at 1.09 Å
H ×8 at 0.4808 0.7281 0.2338; neighbours 1 C at 1.09 Å
H ×8 at 0.4378 0.6557 0.1617; neighbours 1 C at 1.09 Å
H ×8 at 0.6398 0.5394 0.2545; neighbours 1 C at 1.09 Å
H ×8 at 0.7312 0.4970 0.1907; neighbours 1 C at 1.09 Å
H ×8 at 0.5818 0.4818 0.1815; neighbours 1 C at 1.09 Å
H ×8 at 0.8026 0.8501 0.4031; neighbours 1 C at 1.09 Å
H ×8 at 0.6559 0.8425 0.3851; neighbours 1 C at 1.09 Å
H ×8 at 0.7094 0.9626 0.4274; neighbours 1 C at 1.09 Å
H ×8 at 0.5528 0.9981 0.2955; neighbours 1 C at 1.09 Å
H ×8 at 0.6338 0.1045 0.2569; neighbours 1 C at 1.09 Å
H ×8 at 0.6119 0.1092 0.3434; neighbours 1 C at 1.09 Å
H ×8 at 0.8686 0.1404 0.2990; neighbours 1 C at 1.09 Å
H ×8 at 0.9393 0.0364 0.3450; neighbours 1 C at 1.09 Å
H ×8 at 0.8292 0.1184 0.3811; neighbours 1 C at 1.09 Å
C ×8 at 0.6493 0.6539 0.0805; neighbours 3 H at 1.09 Å, 1 P at 1.81 Å
C ×8 at 0.4965 0.7185 0.1816; neighbours 3 H at 1.09 Å, 1 P at 1.82 Å
C ×8 at 0.6490 0.5345 0.2017; neighbours 3 H at 1.09 Å, 1 P at 1.81 Å
C ×8 at 0.7280 0.8994 0.3900; neighbours 3 H at 1.09 Å, 1 P at 1.82 Å
C ×8 at 0.6252 0.0544 0.3013; neighbours 3 H at 1.09 Å, 1 P at 1.82 Å
C ×8 at 0.8574 0.0763 0.3366; neighbours 3 H at 1.09 Å, 1 P at 1.82 Å
Cl ×8 at 0.8668 0.6932 0.2885; neighbours 1 Mo at 2.40 Å
Cl ×8 at 0.7091 0.9455 0.1320; neighbours 1 Mo at 2.41 Å
Volume 357.0 Å³ per formula unit, formation energy -633 kJ/mol

---

### Mg2Si
Space group P2_1/c (No. 14), 12 atoms in the conventional cell
Cell: a = 5.133 Å, b = 7.105 Å, c = 6.715 Å, β = 93.13 °
Mg ×4 at 0.6643 0.6041 0.3065; neighbours 4 Si at 2.63–2.94 Å, 7 Mg at 2.97–3.50 Å
Mg ×4 at 0.8696 0.2858 0.9963; neighbours 4 Si at 2.66–2.82 Å, 9 Mg at 2.97–3.41 Å
Si ×4 at 0.8043 0.9545 0.2132; neighbours 8 Mg at 2.63–2.94 Å
Volume 61.1 Å³ per formula unit, formation energy -9 kJ/mol

---

### Cs3Bi2P3S12
Space group P2_1/c (No. 14), 80 atoms in the conventional cell
Cell: a = 17.896 Å, b = 6.770 Å, c = 18.586 Å, β = 97.79 °
Cs ×4 at 0.3956 0.7321 0.0093; neighbours 11 S at 3.50–4.42 Å
Cs ×4 at 0.1197 0.7469 0.6903; neighbours 11 S at 3.49–4.34 Å
Cs ×4 at 0.2633 0.2883 0.3657; neighbours 10 S at 3.41–4.01 Å
Bi ×4 at 0.4308 0.1987 0.2077; neighbours 6 S at 2.63–3.30 Å
Bi ×4 at 0.0991 0.3214 0.4935; neighbours 7 S at 2.67–3.27 Å
P ×4 at 0.3787 0.7961 0.3035; neighbours 4 S at 1.98–2.08 Å
P ×4 at 0.2798 0.2428 0.5784; neighbours 4 S at 2.01–2.07 Å
P ×4 at 0.0371 0.7548 0.3910; neighbours 4 S at 1.99–2.09 Å
S ×4 at 0.3844 0.8305 0.1930; neighbours 1 P at 2.08 Å, 1 Bi at 2.63 Å, 1 Cs at 3.51 Å
S ×4 at 0.2755 0.7914 0.3305; neighbours 1 P at 1.98 Å, 4 Cs at 3.44–3.71 Å
S ×4 at 0.3909 0.2350 0.0600; neighbours 1 P at 2.07 Å, 1 Bi at 2.75 Å, 4 Cs at 3.50–4.20 Å
S ×4 at 0.4420 0.0296 0.3491; neighbours 1 P at 2.06 Å, 1 Bi at 2.85 Å, 3 Cs at 3.66–3.89 Å
S ×4 at 0.2298 0.5084 0.5492; neighbours 1 P at 2.05 Å, 1 Bi at 2.74 Å, 3 Cs at 3.61–3.84 Å
S ×4 at 0.2834 0.1802 0.6864; neighbours 1 P at 2.04 Å, 1 Bi at 2.74 Å, 2 Cs at 3.41–4.15 Å
S ×4 at 0.0781 0.5095 0.3480; neighbours 1 P at 2.02 Å, 1 Bi at 2.97 Å, 3 Cs at 3.53–3.92 Å
S ×4 at 0.0797 0.2518 0.6313; neighbours 1 P at 2.08 Å, 1 Bi at 2.67 Å, 2 Cs at 3.57–3.63 Å
S ×4 at 0.2227 0.0307 0.5186; neighbours 1 P at 2.01 Å, 1 Bi at 2.95 Å, 3 Cs at 3.49–4.34 Å
S ×4 at 0.0600 0.7251 0.5039; neighbours 1 P at 2.09 Å, 2 Bi at 2.83–2.87 Å, 1 Cs at 3.49 Å
S ×4 at 0.0743 0.0113 0.3575; neighbours 1 P at 1.99 Å, 1 Bi at 3.27 Å, 3 Cs at 3.75–3.85 Å
S ×4 at 0.4342 0.5387 0.3356; neighbours 1 P at 2.05 Å, 2 Bi at 2.86–3.30 Å, 3 Cs at 3.61–4.42 Å
Volume 557.7 Å³ per formula unit, formation energy -1417 kJ/mol

---

### MgZnS2
Space group P-4m2 (No. 115), 4 atoms in the conventional cell
Cell: a = 3.895 Å, c = 5.528 Å
Mg ×1 at 0.5000 0.5000 0.0000; neighbours 4 S at 2.42 Å
Zn ×1 at 0.0000 0.0000 0.5000; neighbours 4 S at 2.36 Å
S ×2 at 0.0000 0.5000 0.7398; neighbours 2 Zn at 2.36 Å, 2 Mg at 2.42 Å
Volume 83.9 Å³ per formula unit, formation energy -524 kJ/mol
Same arrangement of atoms: CuInSe2, AlInSb2, ZnSnAs2, Ga2BiAs

---

### Na2AgSbF6
Space group Fm-3m (No. 225), 40 atoms in the conventional cell
Cell: a = 9.012 Å
Na ×8 at 0.2500 0.2500 0.7500
Ag ×4 at 0.5000 0.5000 0.5000; neighbours 6 F at 2.36 Å
Sb ×4 at 0.0000 0.0000 0.0000; neighbours 6 F at 2.15 Å
F ×24 at 0.2384 0.5000 0.5000; neighbours 1 Sb at 2.15 Å, 1 Ag at 2.36 Å
Volume 183.0 Å³ per formula unit, formation energy -2020 kJ/mol
Same arrangement of atoms: Li2CoHgF6, Na2HgAsI6

---

### EuCrHfSnO6
Space group F-43m (No. 216), 40 atoms in the conventional cell
Cell: a = 7.900 Å
Eu ×4 at 0.2500 0.7500 0.2500; neighbours 12 O at 2.79 Å
Hf ×4 at 0.5000 0.5000 0.0000; neighbours 6 O at 2.03 Å
Cr ×4 at 0.5000 0.0000 0.0000; neighbours 6 O at 1.92 Å
Sn ×4 at 0.2500 0.7500 0.7500; neighbours 12 O at 2.79 Å
O ×24 at 0.2429 0.5000 0.0000; neighbours 1 Cr at 1.92 Å, 1 Hf at 2.03 Å, 2 Eu at 2.79 Å, 2 Sn at 2.79 Å
Volume 123.3 Å³ per formula unit, formation energy -2564 kJ/mol
Same arrangement of atoms: CaLaFeVO6, BaSrPrVO6, NaBaCeNbO6, SrEuInHfO6

* * *

# Isostructural Q2CdHg, Q = Pr, Nd, Eu, Gd, Er and Tm, Fm-3m (No. 225)

compound: Pr2CdHg, Nd2CdHg, Eu2CdHg, Gd2CdHg, Er2CdHg, Tm2CdHg
a (Å): 7.592, 7.548, 7.797, 7.422, 7.285, 7.267
shortest distance from Q (Å): 3.29, 3.27, 3.38, 3.21, 3.15, 3.15
formation energy (kJ/mol): -186, -189, -188, -191, -192, -191

* * *

# Crystal structures of Sr2CdHg (±3 kJ/mol)

1) Fm-3m, 124.9 Å³ per formula unit, relative energy 0.0 kJ/mol; a = 7.936 Å
   Sr (0.750, 0.250, 0.250): 4 Cd at 3.44 Å, 4 Hg at 3.44 Å, 6 Sr at 3.97 Å
   Cd (0.000, 0.500, 0.000): 8 Sr at 3.44 Å
   Hg (0.500, 0.500, 0.000): 8 Sr at 3.44 Å
2) Fm-3m, 125.2 Å³ per formula unit, relative energy 0.0 kJ/mol; a = 7.941 Å
   Sr (0.750, 0.750, 0.250): 4 Cd at 3.44 Å, 4 Hg at 3.44 Å, 6 Sr at 3.97 Å
   Cd (0.000, 0.000, 0.000): 8 Sr at 3.44 Å
   Hg (0.500, 0.000, 0.000): 8 Sr at 3.44 Å

* * *

# Relaxed crystal structure (±0.05 eV/atom)

### Cd3Hg
Space group P-6m2 (No. 187), 4 atoms in the conventional cell
Cell: a = 2.995 Å, c = 10.934 Å
Cd ×1; neighbours 12 Cd at 3.00–3.24 Å
Cd ×2; neighbours 9 Cd at 3.00–3.24 Å, 3 Hg at 3.23 Å
Hg ×1; neighbours 6 Hg at 3.00 Å, 6 Cd at 3.23 Å
Volume 85.0 Å³ per formula unit, formation energy 0.005 eV/atom

* * *

# Crystal structures of Ca2CdHg (±3 kJ/mol)

a) P4/mmm, 106.9 Å³ per formula unit, energy above the lowest 0.0 kJ/mol
   Ca: 4 Cd at 3.26 Å, 4 Hg at 3.26 Å, 6 Ca at 3.77 Å
   Cd: 8 Ca at 3.26 Å
   Hg: 8 Ca at 3.26 Å

b) Fm-3m, 107.0 Å³ per formula unit, energy above the lowest 0.5 kJ/mol
   Ca: 4 Hg at 3.26 Å, 4 Cd at 3.26 Å, 6 Ca at 3.77 Å
   Cd: 8 Ca at 3.26 Å
   Hg: 8 Ca at 3.26 Å

* * *

# Crystal structures of CdHg4Se5 (±6 kJ/mol)

1) I-4m2, 281.1 Å³ per formula unit, energy above the lowest 0.0 kJ/mol
   Cd: 4 Se at 2.62 Å
   Hg: 4 Se at 2.64 Å
   Hg: 4 Se at 2.63 Å
   Se: 4 Hg at 2.63 Å
   Se: 4 Hg at 2.63 Å
   Se: 2 Cd at 2.62 Å, 2 Hg at 2.64 Å
2) R-3m, 226.1 Å³ per formula unit, energy above the lowest 122.3 kJ/mol
   Cd: 6 Se at 2.81 Å
   Hg: 6 Se at 2.83–2.84 Å
   Hg: 6 Se at 2.83 Å
   Se: 3 Cd at 2.81 Å, 3 Hg at 2.84 Å
   Se: 6 Hg at 2.83 Å
   Se: 6 Hg at 2.83 Å

* * *

# Crystal structures of LiCdHg2 (±7 meV/atom)

A) Fm-3m, 77.5 Å³ per formula unit, energy above the lowest 0 meV/atom; a = 6.767 Å
   Li (0.500, 0.000, 0.500): 8 Hg at 2.93 Å, 6 Cd at 3.38 Å
   Cd (0.500, 0.000, 0.000): 8 Hg at 2.93 Å, 6 Li at 3.38 Å
   Hg (0.250, 0.750, 0.750): 4 Cd at 2.93 Å, 4 Li at 2.93 Å

B) I-4m2, 77.7 Å³ per formula unit, energy above the lowest 35 meV/atom; a = 4.320 Å, c = 8.331 Å
   Li (0.000, 0.500, 0.750): 4 Cd at 3.00 Å, 8 Hg at 3.00–3.05 Å
   Cd (0.000, 0.000, 0.000): 8 Hg at 3.00–3.05 Å, 4 Li at 3.00 Å
   Hg (0.500, 0.000, 0.750): 4 Cd at 3.00 Å, 4 Hg at 3.00 Å, 4 Li at 3.05 Å
   Hg (0.500, 0.500, 0.000): 4 Li at 3.00 Å, 4 Hg at 3.00 Å, 4 Cd at 3.05 Å

* * *

# Crystal structures of CdHgSe2 (±3 kJ/mol)

1) P-4m2, 112.1 Å³ per formula unit, energy above the lowest 0.4 kJ/mol
   Cd: 4 Se at 2.62 Å
   Hg: 4 Se at 2.64 Å
   Se: 2 Cd at 2.62 Å, 2 Hg at 2.64 Å
2) R3m, 112.0 Å³ per formula unit, energy above the lowest 0.0 kJ/mol
   Cd: 4 Se at 2.62 Å
   Hg: 4 Se at 2.64 Å
   Se: 3 Cd at 2.62 Å, 1 Hg at 2.64 Å
   Se: 1 Cd at 2.63 Å, 3 Hg at 2.64 Å